Crystal structure (computed, from a machine-learned potential, ±3 kJ/mol per atom)

### Na5Ni2C2P2O14
Space group Pm (No. 6), 25 atoms in the conventional cell
Cell: a = 5.022 Å, b = 6.602 Å, c = 8.716 Å, β = 91.09 °
Na ×2 at 0.7557 0.7597 0.2589; neighbours 7 O at 2.32–2.79 Å
Na ×2 at 0.2488 0.2627 0.7359; neighbours 7 O at 2.27–2.78 Å
Na ×1 at 0.7702 0.5000 0.9238; neighbours 6 O at 2.27–2.64 Å
Ni ×1 at 0.2212 0.5000 0.3524; neighbours 6 O at 2.01–2.19 Å
Ni ×1 at 0.7852 0.0000 0.6547; neighbours 6 O at 1.89–2.10 Å
P ×1 at 0.2863 0.0000 0.4210; neighbours 4 O at 1.52–1.58 Å
P ×1 at 0.7101 0.5000 0.5858; neighbours 4 O at 1.52–1.55 Å
C ×1 at 0.2773 0.5000 0.0681; neighbours 3 O at 1.28 Å
C ×1 at 0.7181 0.0000 0.9210; neighbours 3 O at 1.22–1.31 Å
O ×1 at 0.6916 0.0000 0.0604; neighbours 1 C at 1.22 Å, 2 Na at 2.37 Å
O ×1 at 0.0488 0.5000 0.1321; neighbours 1 C at 1.29 Å, 1 Ni at 2.09 Å, 3 Na at 2.27–2.53 Å
O ×1 at 0.4856 0.5000 0.1560; neighbours 1 C at 1.28 Å, 1 Ni at 2.19 Å, 3 Na at 2.35–2.50 Å
O ×2 at 0.2208 0.8107 0.3289; neighbours 1 P at 1.52 Å, 1 Ni at 2.06 Å, 2 Na at 2.43–2.79 Å
O ×1 at 0.8462 0.5000 0.4316; neighbours 1 P at 1.52 Å, 1 Ni at 2.02 Å, 2 Na at 2.32 Å
O ×1 at 0.5930 0.0000 0.4626; neighbours 1 P at 1.58 Å, 1 Ni at 1.92 Å, 2 Na at 2.53 Å
O ×1 at 0.4061 0.5000 0.5594; neighbours 1 P at 1.54 Å, 1 Ni at 2.01 Å, 2 Na at 2.34 Å
O ×1 at 0.1400 0.0000 0.5758; neighbours 1 P at 1.55 Å, 1 Ni at 1.92 Å, 2 Na at 2.29 Å
O ×2 at 0.7885 0.3149 0.6854; neighbours 1 P at 1.55 Å, 1 Ni at 2.10 Å, 3 Na at 2.37–2.78 Å
O ×1 at 0.5262 0.0000 0.8179; neighbours 1 C at 1.31 Å, 1 Ni at 1.95 Å, 2 Na at 2.33 Å
O ×1 at 0.9476 0.0000 0.8520; neighbours 1 C at 1.31 Å, 1 Ni at 1.89 Å, 2 Na at 2.53 Å
O ×1 at 0.2958 0.5000 0.9222; neighbours 1 C at 1.28 Å, 4 Na at 2.27–2.64 Å
Volume 288.9 Å³ per formula unit, formation energy -4939 kJ/mol